Crystal structure (calculated, machine-learned potential, ±3 kJ/mol per atom)

### Tl3Ca4O9
Space group C2/m (No. 12), 32 atoms in the conventional cell
Cell: a = 11.108 Å, b = 3.349 Å, c = 12.135 Å, β = 102.21 °
Ca ×4 at 0.5442 0.0000 0.2830
Ca ×4 at 0.7604 0.0000 0.1268
Tl ×4 at 0.6494 0.5000 0.5622
Tl ×2 at 0.5000 0.5000 0.0000
O ×4 at 0.6913 0.5000 0.3993
O ×4 at 0.8766 0.5000 0.0551
O ×4 at 0.5968 0.5000 0.7137
O ×4 at 0.6231 0.5000 0.1649
O ×2 at 0.0000 0.5000 0.5000
Volume 220.6 Å³ per formula unit, formation energy -3061 kJ/mol